# Crystal structures (calculated, machine-learned potential, ±5 kJ/mol per atom)

KCo2Mo2O10
Space group C2/m (No. 12), 30 atoms in the conventional cell
Cell: a = 9.859 Å, b = 5.825 Å, c = 8.375 Å, β = 116.21 °
K ×2 at 0.5000 0.0000 0.5000
Co ×4 at 0.2500 0.2500 0.0000
Mo ×4 at 0.9350 0.0000 0.7487
O ×4 at 0.8052 0.5000 0.9220
O ×4 at 0.8070 0.0000 0.5290
O ×8 at 0.9484 0.7540 0.2130
O ×4 at 0.3339 0.5000 0.8865
Volume 215.7 Å³ per formula unit, formation energy -2301 kJ/mol

KCoN
Space group Pnma (No. 62), 12 atoms in the conventional cell
Cell: a = 9.679 Å, b = 3.492 Å, c = 6.499 Å
K ×4 at 0.6756 0.2500 0.5432
Co ×4 at 0.5268 0.2500 0.1125
N ×4 at 0.9578 0.2500 0.6702
Volume 54.9 Å³ per formula unit, formation energy 4 kJ/mol

K3CoN6O12
Space group Fm-3 (No. 202), 88 atoms in the conventional cell
Cell: a = 10.341 Å
K ×8 at 0.7500 0.7500 0.7500
K ×4 at 0.5000 0.0000 0.0000
Co ×4 at 0.0000 0.0000 0.0000
N ×24 at 0.0000 0.8133 0.0000
O ×48 at 0.2535 0.6035 0.0000
Volume 276.5 Å³ per formula unit, formation energy -1672 kJ/mol

K2CoPbN6O12
Space group Fmmm (No. 69), 88 atoms in the conventional cell
Cell: a = 10.233 Å, b = 10.265 Å, c = 10.629 Å
K ×8 at 0.7500 0.2500 0.2500
Co ×4 at 0.0000 0.5000 0.5000
Pb ×4 at 0.5000 0.5000 0.5000
N ×8 at 0.6895 0.5000 0.0000
N ×8 at 0.5000 0.8104 0.5000
N ×8 at 0.0000 0.5000 0.2974
O ×16 at 0.5000 0.3963 0.2641
O ×16 at 0.1042 0.7477 0.0000
O ×16 at 0.2479 0.5000 0.1003
Volume 279.2 Å³ per formula unit, formation energy -1435 kJ/mol

K2Na4Co2O5
Space group P2_1/c (No. 14), 26 atoms in the conventional cell
Cell: a = 6.298 Å, b = 6.305 Å, c = 11.973 Å, β = 121.51 °
K ×4 at 0.7636 0.8053 0.9673
Na ×4 at 0.2684 0.5155 0.7782
Na ×4 at 0.7635 0.9863 0.2506
Co ×4 at 0.7033 0.2877 0.9879
O ×4 at 0.9359 0.1961 0.1496
O ×4 at 0.4058 0.7616 0.1817
O ×2 at 0.5000 0.5000 0.0000
Volume 202.7 Å³ per formula unit, formation energy -1805 kJ/mol

KCo2O4
Space group Pmmn (No. 59), 28 atoms in the conventional cell, origin choice 2
Cell: a = 5.617 Å, b = 12.366 Å, c = 4.870 Å
K ×2 at 0.7500 0.7500 0.9595
K ×2 at 0.7500 0.2500 0.6385
Co ×4 at 0.7500 0.0016 0.0004
Co ×4 at 0.5000 0.0000 0.5000
O ×4 at 0.7500 0.5762 0.6661
O ×4 at 0.7500 0.4218 0.3321
O ×8 at 0.5017 0.5787 0.1665
Volume 84.6 Å³ per formula unit, formation energy -956 kJ/mol

K2CoO3
Space group Cmce (No. 64), 48 atoms in the conventional cell
Cell: a = 5.708 Å, b = 11.227 Å, c = 12.565 Å
K ×8 at 0.5000 0.3645 0.4247
K ×8 at 0.5000 0.0565 0.3565
Co ×8 at 0.5000 0.2471 0.1657
O ×8 at 0.5000 0.3379 0.0524
O ×8 at 0.5000 0.0941 0.1380
O ×8 at 0.7500 0.2854 0.2500
Volume 100.7 Å³ per formula unit, formation energy -819 kJ/mol

KCo2O4
Space group P-6m2 (No. 187), 7 atoms in the conventional cell
Cell: a = 2.882 Å, c = 10.340 Å
K ×1 at 0.6667 0.3333 0.5000
Co ×2 at 0.3333 0.6667 0.7858
O ×2 at 0.0000 0.0000 0.6880
O ×2 at 0.6667 0.3333 0.8690
Volume 74.4 Å³ per formula unit, formation energy -794 kJ/mol

---

# Crystal structures (±0.03 eV/atom)

### KCoO2
Space group P4/nmm (No. 129), 8 atoms in the conventional cell, origin choice 2
Cell: a = 3.793 Å, c = 7.893 Å
K ×2 at 0.7500 0.7500 0.3424; neighbours 9 O at 2.69–3.30 Å
Co ×2 at 0.7500 0.7500 0.9077; neighbours 5 O at 1.73–2.03 Å
O ×2 at 0.7500 0.7500 0.6881; neighbours 1 Co at 1.73 Å, 5 K at 2.69–2.73 Å
O ×2 at 0.7500 0.2500 0.0000; neighbours 4 Co at 2.03 Å, 4 K at 3.30 Å
Volume 56.8 Å³ per formula unit, formation energy -1.441 eV/atom

---

### K2CoO2
Space group P2_1/c (No. 14), 20 atoms in the conventional cell
Cell: a = 6.466 Å, b = 9.451 Å, c = 6.887 Å, β = 116.66 °
K ×4 at 0.7490 0.7627 0.8600; neighbours 4 O at 2.60–2.79 Å
K ×4 at 0.2176 0.5850 0.9009; neighbours 5 O at 2.72–2.95 Å
Co ×4 at 0.3033 0.9313 0.9103; neighbours 3 O at 1.76–1.99 Å
O ×4 at 0.4875 0.5180 0.6973; neighbours 2 Co at 1.86–1.99 Å, 4 K at 2.74–2.79 Å
O ×4 at 0.9517 0.1519 0.2768; neighbours 1 Co at 1.76 Å, 5 K at 2.60–2.95 Å
Volume 94.0 Å³ per formula unit, formation energy -1.378 eV/atom

---

### K4Co7O14
Space group P6_3/m (No. 176), 50 atoms in the conventional cell
Cell: a = 7.469 Å, c = 12.291 Å
K ×6 at 0.9658 0.5462 0.2500; neighbours 6 O at 2.52–2.85 Å
K ×2 at 0.0000 0.0000 0.2500; neighbours 6 O at 2.66 Å
Co ×12 at 0.4285 0.1429 0.0017; neighbours 6 O at 1.87–1.92 Å
Co ×2 at 0.0000 0.0000 0.5000; neighbours 6 O at 1.90 Å
O ×4 at 0.3333 0.6667 0.5841; neighbours 3 Co at 1.92 Å, 3 K at 2.85 Å
O ×12 at 0.9010 0.5231 0.5757; neighbours 3 Co at 1.87–1.89 Å, 1 K at 2.52 Å
O ×12 at 0.2373 0.1913 0.4209; neighbours 3 Co at 1.90 Å, 2 K at 2.66–2.68 Å
Volume 296.9 Å³ per formula unit, formation energy -1.441 eV/atom

---

### K4Co2O5
Space group P4_2/mnm (No. 136), 22 atoms in the conventional cell
Cell: a = 7.143 Å, c = 10.100 Å
K ×4 at 0.0000 0.0000 0.2738; neighbours 5 O at 2.63–2.78 Å
K ×4 at 0.0000 0.5000 0.2500; neighbours 4 O at 2.69 Å
Co ×4 at 0.1784 0.8216 0.0000; neighbours 3 O at 1.74–1.80 Å
O ×2 at 0.0000 0.0000 0.0000; neighbours 2 Co at 1.80 Å, 2 K at 2.77 Å
O ×8 at 0.2508 0.2508 0.3430; neighbours 1 Co at 1.74 Å, 4 K at 2.63–2.78 Å
Volume 257.7 Å³ per formula unit, formation energy -1.388 eV/atom